Relaxed crystal structure (calculated, ±0.7 kcal/mol per atom)

### CoAl2O4
Space group R3m (No. 160), 210 atoms in the conventional cell
Cell: a = 5.704 Å, c = 70.130 Å
Al ×3 at 0.6667 0.3333 0.6842; neighbours 4 O at 1.82 Å
Al ×9 at 0.1701 0.3402 0.7082; neighbours 6 O at 1.86–2.01 Å
Al ×3 at 0.0000 0.0000 0.7504; neighbours 4 O at 1.80–1.85 Å
Al ×9 at 0.5019 0.0039 0.7753; neighbours 6 O at 1.89–1.96 Å
Al ×9 at 0.8336 0.6671 0.8419; neighbours 6 O at 1.90 Å
Al ×3 at 0.6667 0.3333 0.8088; neighbours 6 O at 1.90 Å
Al ×9 at 0.1666 0.3332 0.9084; neighbours 6 O at 1.90–1.91 Å
Al ×3 at 0.0000 0.0000 0.8752; neighbours 6 O at 1.90 Å
Al ×9 at 0.5020 0.0039 0.9745; neighbours 6 O at 1.86–2.04 Å
Al ×3 at 0.3333 0.6667 0.9415; neighbours 6 O at 1.89–1.91 Å
Co ×3 at 0.0000 0.0000 0.9991; neighbours 4 O at 1.92–1.97 Å
Co ×3 at 0.0000 0.0000 0.6742; neighbours 6 O at 2.02–2.09 Å
Co ×3 at 0.6667 0.3333 0.7330; neighbours 4 O at 1.92–1.99 Å
Co ×3 at 0.3333 0.6667 0.7416; neighbours 6 O at 2.01–2.10 Å
Co ×3 at 0.0000 0.0000 0.8003; neighbours 4 O at 1.95 Å
Co ×3 at 0.3333 0.6667 0.8165; neighbours 4 O at 1.95–2.00 Å
Co ×3 at 0.6667 0.3333 0.8834; neighbours 4 O at 1.95 Å
Co ×3 at 0.3333 0.6667 0.8669; neighbours 4 O at 1.94 Å
Co ×3 at 0.0000 0.0000 0.9506; neighbours 4 O at 1.96–1.98 Å
Co ×3 at 0.6667 0.3333 0.9329; neighbours 4 O at 1.92–1.95 Å
O ×9 at 0.8388 0.1612 0.6935; neighbours 3 Al at 1.82–1.94 Å, 1 Co at 2.09 Å
O ×3 at 0.0000 0.0000 0.7240; neighbours 4 Al at 1.85–2.01 Å
O ×9 at 0.1679 0.8321 0.7604; neighbours 3 Al at 1.80–1.96 Å, 1 Co at 2.10 Å
O ×9 at 0.4863 0.9726 0.7227; neighbours 2 Al at 1.86 Å, 2 Co at 1.92–2.01 Å
O ×3 at 0.3333 0.6667 0.6938; neighbours 3 Al at 1.90 Å, 1 Co at 1.97 Å
O ×3 at 0.3333 0.6667 0.7880; neighbours 3 Al at 1.89 Å, 1 Co at 2.00 Å
O ×9 at 0.5187 0.4813 0.8261; neighbours 3 Al at 1.90–1.92 Å, 1 Co at 1.95 Å
O ×9 at 0.8131 0.6262 0.7912; neighbours 3 Al at 1.90 Å, 1 Co at 1.95 Å
O ×3 at 0.6667 0.3333 0.7613; neighbours 3 Al at 1.90 Å, 1 Co at 1.99 Å
O ×3 at 0.6667 0.3333 0.8555; neighbours 3 Al at 1.90 Å, 1 Co at 1.96 Å
O ×9 at 0.8527 0.1473 0.8926; neighbours 3 Al at 1.90 Å, 1 Co at 1.95 Å
O ×9 at 0.1474 0.2948 0.8574; neighbours 3 Al at 1.90 Å, 1 Co at 1.95 Å
O ×3 at 0.0000 0.0000 0.8280; neighbours 3 Al at 1.91 Å, 1 Co at 1.95 Å
O ×3 at 0.0000 0.0000 0.9223; neighbours 3 Al at 1.91 Å, 1 Co at 1.98 Å
O ×9 at 0.1885 0.8115 0.9592; neighbours 3 Al at 1.89 Å, 1 Co at 1.96 Å
O ×9 at 0.4805 0.9610 0.9238; neighbours 3 Al at 1.90 Å, 1 Co at 1.95 Å
O ×3 at 0.3333 0.6667 0.8945; neighbours 3 Al at 1.91 Å, 1 Co at 1.94 Å
O ×3 at 0.3333 0.6667 0.9914; neighbours 4 Al at 1.83–2.04 Å
O ×9 at 0.8209 0.6418 0.9885; neighbours 2 Al at 1.86 Å, 2 Co at 1.92–2.02 Å
O ×3 at 0.6667 0.3333 0.9603; neighbours 3 Al at 1.91 Å, 1 Co at 1.92 Å
Volume 65.9 Å³ per formula unit, formation energy -464 kcal/mol
Same arrangement of atoms: MgAl2O4, CdEr2S4